Crystal structures (calculated, ±0.03 eV per atom)

DyCl3O12
Space group P6_3/m (No. 176), 32 atoms in the conventional cell
Cell: a = 9.105 Å, c = 5.643 Å
Dy ×2 at 0.6667 0.3333 0.2500
Cl ×6 at 0.7081 0.6138 0.7500
O ×6 at 0.8073 0.7907 0.7500
O ×6 at 0.4716 0.4456 0.2500
O ×12 at 0.7463 0.5439 0.5439
Volume 202.6 Å³ per formula unit, formation energy −9.69 eV per formula unit

DyCl3O12
Space group R3c (No. 161), 96 atoms in the conventional cell
Cell: a = 8.118 Å, c = 24.380 Å
Dy ×6 at 0.3333 0.6667 0.7257
Cl ×18 at 0.0219 0.3229 0.6668
O ×18 at 0.1435 0.9050 0.9876
O ×18 at 0.4160 0.5064 0.7901
O ×18 at 0.1110 0.8425 0.8398
O ×18 at 0.1215 0.3248 0.7168
Volume 231.9 Å³ per formula unit, formation energy −9.50 eV per formula unit

DyClO
Space group R-3m (No. 166), 18 atoms in the conventional cell
Cell: a = 3.787 Å, c = 27.947 Å
Dy ×6 at 0.0000 0.0000 0.7823
Cl ×6 at 0.6667 0.3333 0.9457
O ×6 at 0.0000 0.0000 0.8635
Volume 57.9 Å³ per formula unit, formation energy −10.31 eV per formula unit

DyCl3O6
Space group P1 (No. 1), 20 atoms in the conventional cell
Cell: a = 4.611 Å, b = 7.506 Å, c = 9.565 Å, α = 83.32 °, β = 84.40 °, γ = 85.49 °
Dy ×1 at 0.5424 0.6071 0.7854
Dy ×1 at 0.4422 0.3903 0.2260
Cl ×1 at 0.1027 0.3126 0.9087
Cl ×1 at 0.8862 0.6831 0.0959
Cl ×1 at 0.7731 0.3174 0.5513
Cl ×1 at 0.5085 0.7486 0.4261
Cl ×1 at 0.9772 0.0416 0.2460
Cl ×1 at 0.0451 0.9507 0.7137
O ×1 at 0.7979 0.8360 0.6782
O ×1 at 0.1313 0.1781 0.3194
O ×1 at 0.2110 0.8468 0.8372
O ×1 at 0.7254 0.1416 0.1623
O ×1 at 0.0403 0.4999 0.8172
O ×1 at 0.9417 0.5003 0.1947
O ×1 at 0.6150 0.3261 0.7034
O ×1 at 0.3638 0.6706 0.3066
O ×1 at 0.3740 0.6584 0.5703
O ×1 at 0.5383 0.2922 0.4493
O ×1 at 0.6051 0.6480 0.0262
O ×1 at 0.3788 0.3506 0.9821
Volume 163.2 Å³ per formula unit, formation energy −8.09 eV per formula unit